Relaxed crystal structures (calculated, machine-learned potential, ±0.05 eV/atom)

Nd3Hf
Space group I4/mmm (No. 139), 8 atoms in the conventional cell
Cell: a = 4.911 Å, c = 9.743 Å
Nd ×4 at 0.0000 0.5000 0.2500; neighbours 14 Nd at 3.46–4.91 Å, 4 Hf at 3.46 Å
Nd ×2 at 0.0000 0.0000 0.5000; neighbours 12 Nd at 3.46–4.91 Å, 4 Hf at 3.47 Å
Hf ×2 at 0.5000 0.5000 0.5000; neighbours 12 Nd at 3.46 Å
Volume 117.5 Å³ per formula unit, formation energy 0.162 eV/atom
Same arrangement of atoms: Nd3Zn, La3Zn, Pu3Zr

---

YSn3F15
Space group P1 (No. 1), 38 atoms in the conventional cell
Cell: a = 4.165 Å, b = 10.158 Å, c = 12.056 Å, α = 94.72 °, β = 91.78 °, γ = 90.63 °
Y ×1 at 0.8280 0.7571 0.2708; neighbours 7 F at 2.11–2.39 Å
Y ×1 at 0.1455 0.2457 0.7324; neighbours 7 F at 2.10–2.42 Å
Sn ×1 at 0.0520 0.5017 0.4992; neighbours 7 F at 1.89–2.69 Å
Sn ×1 at 0.0723 0.1249 0.4005; neighbours 8 F at 1.89–2.50 Å
Sn ×1 at 0.9082 0.8664 0.6074; neighbours 7 F at 1.96–2.10 Å
Sn ×1 at 0.9714 0.4972 0.0023; neighbours 6 F at 1.88–2.07 Å
Sn ×1 at 0.1976 0.1661 0.0803; neighbours 6 F at 1.88–2.12 Å
Sn ×1 at 0.7719 0.8305 0.9259; neighbours 6 F at 1.87–2.11 Å
F ×1 at 0.3254 0.7456 0.2420; neighbours 2 Y at 2.11 Å
F ×1 at 0.1990 0.1753 0.2428; neighbours 2 Sn at 1.95–2.09 Å
F ×1 at 0.8587 0.9774 0.2874; neighbours 1 Sn at 2.11 Å, 1 Y at 2.23 Å
F ×1 at 0.6460 0.2292 0.7533; neighbours 2 Y at 2.10 Å
F ×1 at 0.0584 0.0153 0.7174; neighbours 1 Sn at 2.01 Å, 1 Y at 2.36 Å
F ×1 at 0.7623 0.8156 0.7626; neighbours 2 Sn at 1.96–2.09 Å
F ×1 at 0.9326 0.6691 0.6111; neighbours 2 Sn at 2.01–2.15 Å
F ×1 at 0.6571 0.4176 0.5296; neighbours 2 Sn at 1.90–2.69 Å
F ×1 at 0.8204 0.0260 0.5304; neighbours 2 Sn at 1.97–2.21 Å
F ×1 at 0.1481 0.3368 0.4046; neighbours 2 Sn at 2.00–2.17 Å
F ×1 at 0.3363 0.9757 0.4099; neighbours 1 Sn at 1.89 Å
F ×1 at 0.3895 0.6224 0.4774; neighbours 1 Sn at 1.89 Å
F ×1 at 0.1192 0.4230 0.8571; neighbours 1 Sn at 1.97 Å, 1 Y at 2.26 Å
F ×1 at 0.1858 0.1850 0.9225; neighbours 1 Sn at 1.93 Å, 1 Y at 2.42 Å
F ×1 at 0.2674 0.8178 0.9045; neighbours 2 Sn at 2.09–2.11 Å
F ×1 at 0.8237 0.5722 0.1449; neighbours 1 Sn at 1.94 Å, 1 Y at 2.31 Å
F ×1 at 0.6942 0.1767 0.0981; neighbours 2 Sn at 2.07–2.12 Å
F ×1 at 0.7706 0.8106 0.0822; neighbours 1 Sn at 1.91 Å, 1 Y at 2.39 Å
F ×1 at 0.8797 0.5652 0.3576; neighbours 1 Sn at 1.99 Å, 1 Y at 2.30 Å
F ×1 at 0.6473 0.1931 0.3888; neighbours 2 Sn at 1.91–2.50 Å
F ×1 at 0.8768 0.8001 0.4504; neighbours 1 Sn at 1.96 Å, 1 Y at 2.18 Å
F ×1 at 0.1702 0.4325 0.6456; neighbours 1 Sn at 2.00 Å, 1 Y at 2.24 Å
F ×1 at 0.2288 0.1907 0.5556; neighbours 1 Sn at 2.02 Å, 1 Y at 2.20 Å
F ×1 at 0.4032 0.8564 0.6038; neighbours 2 Sn at 2.07–2.10 Å
F ×1 at 0.7901 0.6365 0.9024; neighbours 2 Sn at 1.97–2.07 Å
F ×1 at 0.6242 0.3775 0.9744; neighbours 1 Sn at 1.88 Å
F ×1 at 0.7270 0.0137 0.9256; neighbours 1 Sn at 1.87 Å
F ×1 at 0.1646 0.3597 0.1017; neighbours 2 Sn at 1.97–2.07 Å
F ×1 at 0.2183 0.9813 0.0732; neighbours 1 Sn at 1.88 Å
F ×1 at 0.3281 0.6127 0.0243; neighbours 1 Sn at 1.88 Å
Volume 254.0 Å³ per formula unit, formation energy -2.924 eV/atom

---

MnP2
Space group Pnnm (No. 58), 6 atoms in the conventional cell
Cell: a = 5.076 Å, b = 5.801 Å, c = 2.711 Å
Mn ×2 at 0.0000 0.0000 0.0000; neighbours 6 P at 2.28–2.33 Å, 2 Mn at 2.71 Å
P ×4 at 0.1679 0.3736 0.0000; neighbours 1 P at 2.25 Å, 3 Mn at 2.28–2.33 Å
Volume 39.9 Å³ per formula unit, formation energy -0.429 eV/atom

---

Mg6Si5
Space group Pm (No. 6), 22 atoms in the conventional cell
Cell: a = 6.797 Å, b = 3.923 Å, c = 15.565 Å, β = 92.36 °
Mg ×1 at 0.6598 0.5000 0.0355; neighbours 1 Si at 2.82 Å, 9 Mg at 2.99–3.25 Å
Mg ×1 at 0.2850 0.0000 0.4934; neighbours 4 Si at 2.64–2.87 Å, 8 Mg at 3.10–3.26 Å
Mg ×1 at 0.4512 0.5000 0.3503; neighbours 8 Si at 2.80–3.09 Å, 4 Mg at 3.21–3.48 Å
Mg ×1 at 0.1288 0.5000 0.6352; neighbours 8 Si at 2.73–3.14 Å, 4 Mg at 3.17–3.48 Å
Mg ×1 at 0.5853 0.5000 0.7851; neighbours 5 Si at 2.83–3.11 Å, 5 Mg at 3.18–3.35 Å
Mg ×1 at 0.4331 0.0000 0.1651; neighbours 5 Si at 2.92–3.11 Å, 8 Mg at 3.25–3.49 Å
Mg ×1 at 0.9609 0.5000 0.4259; neighbours 8 Si at 2.82–2.92 Å, 4 Mg at 3.10–3.41 Å
Mg ×1 at 0.6202 0.5000 0.5803; neighbours 8 Si at 2.73–2.97 Å, 5 Mg at 3.21–3.48 Å
Mg ×1 at 0.4242 0.0000 0.9269; neighbours 3 Si at 2.82–3.02 Å, 7 Mg at 3.01–3.18 Å
Mg ×1 at 0.9335 0.0000 0.1229; neighbours 5 Si at 2.79–3.08 Å, 7 Mg at 2.98–3.49 Å
Mg ×1 at 0.1826 0.5000 0.0326; neighbours 2 Si at 2.73–2.88 Å, 9 Mg at 2.98–3.39 Å
Mg ×1 at 0.8812 0.0000 0.9080; neighbours 3 Si at 2.89–3.03 Å, 8 Mg at 3.13–3.39 Å
Si ×1 at 0.9134 0.0000 0.5531; neighbours 2 Si at 2.37–2.44 Å, 7 Mg at 2.73–2.84 Å
Si ×1 at 0.6540 0.0000 0.4469; neighbours 2 Si at 2.37 Å, 7 Mg at 2.64–2.89 Å
Si ×1 at 0.7379 0.5000 0.2151; neighbours 2 Si at 2.44 Å, 6 Mg at 2.80–2.93 Å
Si ×1 at 0.1680 0.0000 0.7641; neighbours 4 Si at 2.39–2.60 Å, 4 Mg at 2.81–3.03 Å
Si ×1 at 0.4274 0.0000 0.6650; neighbours 2 Si at 2.39–2.63 Å, 7 Mg at 2.73–2.89 Å
Si ×1 at 0.1487 0.0000 0.3166; neighbours 3 Si at 2.47–2.51 Å, 6 Mg at 2.87–3.11 Å
Si ×1 at 0.1425 0.5000 0.2160; neighbours 2 Si at 2.51 Å, 6 Mg at 2.79–2.92 Å
Si ×1 at 0.8083 0.0000 0.7013; neighbours 3 Si at 2.44–2.63 Å, 6 Mg at 2.83–3.14 Å
Si ×1 at 0.1657 0.5000 0.8571; neighbours 2 Si at 2.44 Å, 6 Mg at 2.73–3.11 Å
Si ×1 at 0.7849 0.0000 0.3072; neighbours 4 Si at 2.38–2.47 Å, 5 Mg at 2.92–3.09 Å
Volume 207.3 Å³ per formula unit, formation energy 0.087 eV/atom


Relaxed crystal structure (±0.03 eV/atom)

AgSrSF
Space group P4/nmm (No. 129), 8 atoms in the conventional cell, origin choice 2
Cell: a = 4.040 Å, c = 8.999 Å
Sr ×2 at 0.2500 0.2500 0.8439; neighbours 4 F at 2.46 Å, 4 S at 3.16 Å
Ag ×2 at 0.7500 0.2500 0.5000; neighbours 4 S at 2.67 Å
S ×2 at 0.2500 0.2500 0.3067; neighbours 4 Ag at 2.67 Å, 4 Sr at 3.16 Å
F ×2 at 0.7500 0.2500 0.0000; neighbours 4 Sr at 2.46 Å
Volume 73.4 Å³ per formula unit, formation energy -2.276 eV/atom
Same arrangement of atoms: AgLaSO